Crystal structures (computed, ±0.7 kcal/mol per atom)

### GaFeO3
Space group Amm2 (No. 38), 10 atoms in the conventional cell
Cell: a = 2.978 Å, b = 5.556 Å, c = 8.630 Å
Ga ×2 at 0.0000 0.0000 0.4513; neighbours 4 O at 1.82 Å
Fe ×2 at 0.5000 0.0000 0.7983; neighbours 5 O at 1.92–1.97 Å
O ×2 at 0.5000 0.0000 0.5754; neighbours 2 Ga at 1.83 Å, 1 Fe at 1.92 Å
O ×4 at 0.0000 0.7244 0.3373; neighbours 1 Ga at 1.82 Å, 2 Fe at 1.97 Å
Volume 71.4 Å³ per formula unit, formation energy -218 kcal/mol

### Sr2YGaFe2O7
Space group Ima2 (No. 46), 52 atoms in the conventional cell
Cell: a = 22.144 Å, b = 5.693 Å, c = 5.505 Å
Sr ×8 at 0.6528 0.9791 0.5079; neighbours 9 O at 2.44–3.38 Å
Y ×4 at 0.5000 0.5000 0.0304; neighbours 8 O at 2.27–2.78 Å
Ga ×4 at 0.7500 0.4311 0.5256; neighbours 4 O at 1.82–1.88 Å
Fe ×8 at 0.4219 0.9954 0.0148; neighbours 5 O at 1.94–2.24 Å
O ×8 at 0.5623 0.7111 0.7808; neighbours 2 Fe at 1.94–2.14 Å, 2 Y at 2.29–2.55 Å, 2 Sr at 2.60–2.93 Å
O ×4 at 0.7500 0.3574 0.8594; neighbours 2 Ga at 1.88 Å, 2 Sr at 2.48 Å
O ×8 at 0.3232 0.4365 0.4605; neighbours 1 Ga at 1.82 Å, 1 Fe at 2.24 Å, 4 Sr at 2.44–3.38 Å
O ×8 at 0.4299 0.7856 0.7333; neighbours 2 Fe at 1.96–2.01 Å, 2 Y at 2.27–2.78 Å, 2 Sr at 2.59–2.95 Å
Volume 173.5 Å³ per formula unit, formation energy -782 kcal/mol

Crystal structures (±0.05 eV per atom)

Y3Ga3Fe2O12
Space group Ia-3d (No. 230), 160 atoms in the conventional cell
Cell: a = 12.287 Å
Y ×24 at 0.6250 0.5000 0.7500; neighbours 8 O at 2.34–2.42 Å
Ga ×24 at 0.8750 0.5000 0.7500; neighbours 4 O at 1.84 Å
Fe ×16 at 0.0000 0.0000 0.0000; neighbours 6 O at 2.02 Å
O ×96 at 0.5986 0.6930 0.7778; neighbours 1 Ga at 1.84 Å, 1 Fe at 2.02 Å, 2 Y at 2.34–2.42 Å
Volume 231.9 Å³ per formula unit, formation energy -56.92 eV per formula unit

Y3GaFe4O12
Space group I-42d (No. 122), 160 atoms in the conventional cell
Cell: a = 12.312 Å, c = 12.317 Å
Y ×8 at 0.7500 0.8744 0.3750; neighbours 8 O at 2.34–2.42 Å
Y ×8 at 0.8749 0.7500 0.1250; neighbours 8 O at 2.34–2.42 Å
Y ×8 at 0.5000 0.0000 0.5003; neighbours 8 O at 2.34–2.42 Å
Ga ×8 at 0.2500 0.1247 0.8750; neighbours 4 O at 1.84 Å
Fe ×16 at 0.2505 0.4998 0.6250; neighbours 6 O at 2.01–2.03 Å
Fe ×4 at 0.0000 0.5000 0.7500; neighbours 4 O at 1.86 Å
Fe ×8 at 0.7500 0.3752 0.8750; neighbours 4 O at 1.86 Å
Fe ×4 at 0.0000 0.0000 0.0000; neighbours 4 O at 1.86 Å
O ×16 at 0.8071 0.0266 0.2756; neighbours 2 Fe at 1.86–2.01 Å, 2 Y at 2.35–2.42 Å
O ×16 at 0.7228 0.6505 0.0679; neighbours 2 Fe at 1.86–2.01 Å, 2 Y at 2.35–2.42 Å
O ×16 at 0.5993 0.9428 0.6519; neighbours 2 Fe at 1.86–2.01 Å, 2 Y at 2.34–2.42 Å
O ×16 at 0.6930 0.9724 0.9734; neighbours 1 Ga at 1.84 Å, 1 Fe at 2.03 Å, 2 Y at 2.34–2.42 Å
O ×16 at 0.7782 0.3482 0.1823; neighbours 1 Ga at 1.84 Å, 1 Fe at 2.03 Å, 2 Y at 2.34–2.42 Å
O ×16 at 0.9005 0.0570 0.5985; neighbours 2 Fe at 1.86–2.01 Å, 2 Y at 2.34–2.42 Å
Volume 233.4 Å³ per formula unit, formation energy -53.74 eV per formula unit

Pr6Fe13Ga
Space group I4/mcm (No. 140), 80 atoms in the conventional cell
Cell: a = 8.039 Å, c = 22.802 Å
Pr ×8 at 0.5000 0.5000 0.1099; neighbours 12 Fe at 3.06–3.25 Å, 1 Ga at 3.19 Å, 5 Pr at 3.51–5.01 Å
Pr ×16 at 0.6655 0.1655 0.1901; neighbours 4 Fe at 2.96–3.29 Å, 2 Ga at 3.30 Å, 10 Pr at 3.34–4.24 Å
Ga ×4 at 0.5000 0.5000 0.2500; neighbours 10 Pr at 3.19–3.30 Å
Fe ×16 at 0.6782 0.1782 0.0603; neighbours 9 Fe at 2.45–2.75 Å, 3 Pr at 2.96–3.17 Å
Fe ×4 at 0.0000 0.5000 0.5000; neighbours 12 Fe at 2.40–2.55 Å
Fe ×16 at 0.5666 0.7083 0.0000; neighbours 11 Fe at 2.40–3.52 Å, 2 Pr at 3.06 Å
Fe ×16 at 0.1142 0.6142 0.0962; neighbours 7 Fe at 2.50–2.64 Å, 5 Pr at 3.13–3.29 Å
Volume 368.4 Å³ per formula unit, formation energy -1.15 eV per formula unit